# Relaxed crystal structures (computed, from a machine-learned potential, ±0.7 kcal/mol per atom)

Li9Co5Mn2O16
Space group Pm (No. 6), 32 atoms in the conventional cell
Cell: a = 7.997 Å, b = 2.836 Å, c = 11.674 Å, β = 90.96 °
Li ×1 at 0.7488 0.0000 0.1390; neighbours 6 O at 1.99–2.21 Å
Li ×1 at 0.2332 0.0000 0.3862; neighbours 6 O at 2.00–2.30 Å
Li ×1 at 0.7640 0.0000 0.5979; neighbours 4 O at 1.94–2.06 Å
Li ×1 at 0.5014 0.5000 0.0088; neighbours 6 O at 2.04–2.16 Å
Li ×1 at 0.0006 0.5000 0.2684; neighbours 6 O at 1.87–2.30 Å
Li ×1 at 0.4966 0.5000 0.4848; neighbours 6 O at 1.91–2.38 Å
Li ×1 at 0.2525 0.0000 0.8678; neighbours 6 O at 1.99–2.19 Å
Li ×1 at 0.9870 0.5000 0.7398; neighbours 6 O at 1.90–2.32 Å
Li ×1 at 0.9932 0.5000 0.4860; neighbours 6 O at 1.95–2.22 Å
Mn ×1 at 0.0024 0.5000 0.0034; neighbours 6 O at 1.89–1.93 Å
Mn ×1 at 0.5070 0.5000 0.7523; neighbours 6 O at 1.84–1.97 Å
Co ×1 at 0.4982 0.5000 0.2476; neighbours 6 O at 1.90–1.94 Å
Co ×1 at 0.7534 0.0000 0.8819; neighbours 6 O at 1.89–1.94 Å
Co ×1 at 0.2506 0.0000 0.1255; neighbours 6 O at 1.89–1.95 Å
Co ×1 at 0.7515 0.0000 0.3721; neighbours 6 O at 1.85–1.96 Å
Co ×1 at 0.2203 0.0000 0.6166; neighbours 6 O at 1.76–2.40 Å
O ×1 at 0.0076 0.0000 0.1132; neighbours 2 Mn at 1.91 Å, 1 Co at 1.95 Å, 3 Li at 2.10–2.30 Å
O ×1 at 0.5067 0.0000 0.3556; neighbours 3 Co at 1.90–1.96 Å, 3 Li at 2.07–2.22 Å
O ×1 at 0.0015 0.0000 0.6326; neighbours 1 Co at 1.76 Å, 5 Li at 1.90–2.22 Å
O ×1 at 0.7634 0.5000 0.9946; neighbours 1 Mn at 1.91 Å, 2 Co at 1.94 Å, 3 Li at 2.10–2.21 Å
O ×1 at 0.2595 0.5000 0.2328; neighbours 3 Co at 1.89–1.91 Å, 3 Li at 2.12–2.30 Å
O ×1 at 0.7420 0.5000 0.4805; neighbours 2 Co at 1.90 Å, 4 Li at 1.96–2.01 Å
O ×1 at 0.5151 0.0000 0.8693; neighbours 1 Co at 1.91 Å, 2 Mn at 1.97 Å, 3 Li at 2.10–2.16 Å
O ×1 at 0.2775 0.5000 0.7496; neighbours 1 Mn at 1.84 Å, 3 Li at 1.99–2.32 Å, 2 Co at 2.15 Å
O ×1 at 0.4874 0.0000 0.1337; neighbours 3 Co at 1.89–1.94 Å, 3 Li at 2.04–2.09 Å
O ×1 at 0.9834 0.0000 0.3718; neighbours 1 Co at 1.85 Å, 5 Li at 1.87–2.00 Å
O ×1 at 0.5179 0.0000 0.6479; neighbours 2 Mn at 1.87 Å, 3 Li at 2.06–2.38 Å, 1 Co at 2.40 Å
O ×1 at 0.2391 0.5000 0.0106; neighbours 1 Mn at 1.89 Å, 2 Co at 1.95 Å, 3 Li at 2.10–2.19 Å
O ×1 at 0.7364 0.5000 0.2575; neighbours 3 Co at 1.91–1.95 Å, 3 Li at 1.99–2.11 Å
O ×1 at 0.2610 0.5000 0.5062; neighbours 4 Li at 1.91–2.15 Å, 2 Co at 1.95 Å
O ×1 at 0.9944 0.0000 0.8916; neighbours 2 Mn at 1.93 Å, 1 Co at 1.93 Å, 3 Li at 2.09–2.27 Å
O ×1 at 0.7464 0.5000 0.7746; neighbours 2 Co at 1.89 Å, 1 Mn at 1.93 Å, 1 Li at 1.97 Å
Volume 264.7 Å³ per formula unit, formation energy -1359 kcal/mol

---

Y6AgTe2
Space group Pnma (No. 62), 36 atoms in the conventional cell
Cell: a = 21.775 Å, b = 4.057 Å, c = 11.492 Å
Y ×4 at 0.3910 0.2500 0.6872; neighbours 2 Ag at 2.98 Å, 1 Te at 3.21 Å, 11 Y at 3.38–4.09 Å
Y ×4 at 0.4693 0.7500 0.1216; neighbours 3 Ag at 3.09 Å, 2 Te at 3.16 Å, 11 Y at 3.69–4.36 Å
Y ×4 at 0.4915 0.2500 0.3869; neighbours 1 Te at 3.11 Å, 12 Y at 3.32–4.09 Å, 1 Ag at 3.45 Å
Y ×4 at 0.1621 0.7500 0.4747; neighbours 2 Ag at 3.02 Å, 3 Te at 3.07–3.12 Å, 10 Y at 3.50–4.34 Å
Y ×4 at 0.7653 0.7500 0.7421; neighbours 4 Te at 3.06–3.35 Å, 10 Y at 3.50–4.21 Å, 1 Ag at 3.66 Å
Y ×4 at 0.8572 0.7500 0.0641; neighbours 4 Te at 3.12 Å, 12 Y at 3.60–4.36 Å
Ag ×4 at 0.5765 0.2500 0.1333; neighbours 9 Y at 2.98–3.66 Å
Te ×4 at 0.2355 0.7500 0.0436; neighbours 8 Y at 3.12–3.35 Å
Te ×4 at 0.6256 0.7500 0.7675; neighbours 7 Y at 3.06–3.16 Å
Volume 253.8 Å³ per formula unit, formation energy -164 kcal/mol

---

KSbS2
Space group C2/c (No. 15), 16 atoms in the conventional cell
Cell: a = 8.763 Å, b = 8.891 Å, c = 6.845 Å, β = 122.04 °
K ×4 at 0.5000 0.6386 0.7500; neighbours 6 S at 3.15–3.19 Å
Sb ×4 at 0.5000 0.9044 0.2500; neighbours 4 S at 2.43–2.75 Å
S ×8 at 0.2968 0.0763 0.2775; neighbours 2 Sb at 2.43–2.75 Å, 3 K at 3.15–3.19 Å
Volume 113.0 Å³ per formula unit, formation energy -78 kcal/mol

---

TlV2I3O13
Space group Cc (No. 9), 76 atoms in the conventional cell
Cell: a = 16.153 Å, b = 10.189 Å, c = 8.002 Å, β = 119.51 °
Tl ×4 at 0.9961 0.6423 0.8687; neighbours 6 O at 2.75–3.06 Å
V ×4 at 0.8686 0.7337 0.2633; neighbours 6 O at 1.63–2.22 Å
V ×4 at 0.6112 0.7640 0.0309; neighbours 6 O at 1.62–2.21 Å
I ×4 at 0.0024 0.9717 0.1580; neighbours 3 O at 1.79–1.84 Å
I ×4 at 0.7613 0.5009 0.3912; neighbours 3 O at 1.78–1.85 Å
I ×4 at 0.7436 0.9900 0.3833; neighbours 3 O at 1.78–1.85 Å
O ×4 at 0.0007 0.9057 0.9492; neighbours 1 I at 1.79 Å, 1 Tl at 2.75 Å
O ×4 at 0.9013 0.8770 0.1407; neighbours 1 I at 1.84 Å, 1 V at 1.97 Å
O ×4 at 0.5991 0.6316 0.8356; neighbours 1 I at 1.84 Å, 1 V at 2.00 Å
O ×4 at 0.6547 0.5909 0.2214; neighbours 1 I at 1.83 Å, 1 V at 2.21 Å
O ×4 at 0.8489 0.9011 0.4183; neighbours 1 I at 1.82 Å, 1 V at 2.22 Å
O ×4 at 0.7852 0.4062 0.2324; neighbours 1 I at 1.78 Å, 1 Tl at 3.06 Å
O ×4 at 0.7149 0.0878 0.1774; neighbours 1 I at 1.78 Å
O ×4 at 0.8507 0.6327 0.4526; neighbours 1 I at 1.85 Å, 1 V at 1.97 Å, 1 Tl at 2.98 Å
O ×4 at 0.6563 0.8553 0.2747; neighbours 1 I at 1.85 Å, 1 V at 1.95 Å, 1 Tl at 3.03 Å
O ×4 at 0.0009 0.7659 0.4951; neighbours 2 V at 1.69–2.05 Å
O ×4 at 0.7522 0.7411 0.1016; neighbours 2 V at 1.68–2.07 Å
O ×4 at 0.9045 0.6138 0.1799; neighbours 1 V at 1.63 Å, 1 Tl at 3.01 Å
O ×4 at 0.5975 0.8894 0.8960; neighbours 1 V at 1.62 Å, 1 Tl at 3.00 Å
Volume 286.5 Å³ per formula unit, formation energy -489 kcal/mol

---

Mn2OF3
Space group Cmmm (No. 65), 48 atoms in the conventional cell
Cell: a = 6.099 Å, b = 13.465 Å, c = 6.994 Å
Mn ×4 at 0.2689 0.5000 0.0000; neighbours 2 O at 1.86 Å, 4 F at 2.06–2.10 Å, 1 Mn at 2.82 Å
Mn ×4 at 0.0000 0.7565 0.0000; neighbours 1 O at 2.07 Å, 5 F at 2.09–2.21 Å
Mn ×2 at 0.0000 0.5000 0.5000; neighbours 4 F at 2.06 Å, 2 O at 2.23 Å
Mn ×2 at 0.0000 0.0000 0.5000; neighbours 6 F at 2.02–2.08 Å
Mn ×4 at 0.2500 0.7500 0.5000; neighbours 2 O at 1.90 Å, 4 F at 2.03–2.07 Å
O ×4 at 0.0000 0.9100 0.0000; neighbours 3 Mn at 1.86–2.07 Å
O ×4 at 0.5000 0.8341 0.5000; neighbours 3 Mn at 1.90–2.23 Å
F ×4 at 0.5000 0.9080 0.0000; neighbours 3 Mn at 2.06–2.21 Å
F ×8 at 0.7474 0.0000 0.2995; neighbours 3 Mn at 2.06–2.10 Å
F ×8 at 0.7500 0.7500 0.2034; neighbours 3 Mn at 2.07 Å
F ×4 at 0.0000 0.8500 0.5000; neighbours 3 Mn at 2.02 Å
Volume 71.8 Å³ per formula unit, formation energy -361 kcal/mol

---

CsCaF3
Space group Pm-3m (No. 221), 5 atoms in the conventional cell
Cell: a = 4.496 Å
Cs ×1 at 0.5000 0.5000 0.5000; neighbours 12 F at 3.18 Å
Ca ×1 at 0.0000 0.0000 0.0000; neighbours 6 F at 2.25 Å
F ×3 at 0.5000 0.0000 0.0000; neighbours 2 Ca at 2.25 Å, 4 Cs at 3.18 Å
Volume 90.9 Å³ per formula unit, formation energy -433 kcal/mol
Same arrangement of atoms: PbGeO3, YbAlO3, EuMoO3, KPuO3